## Crystal structure (computed, from a machine-learned potential, ±5 kJ/mol per atom)

### Mg3Si4
Space group Pm (No. 6), 14 atoms in the conventional cell
Cell: a = 8.277 Å, b = 3.690 Å, c = 8.623 Å, β = 107.94 °
Mg ×1 at 0.5453 0.0000 0.2824; neighbours 6 Si at 2.87–2.91 Å, 4 Mg at 3.20–3.41 Å
Mg ×1 at 0.2366 0.5000 0.0779; neighbours 6 Si at 2.69–3.13 Å, 5 Mg at 3.20–3.27 Å
Mg ×1 at 0.1494 0.5000 0.6297; neighbours 9 Si at 2.79–2.95 Å, 2 Mg at 3.18 Å
Mg ×1 at 0.0995 0.0000 0.3177; neighbours 6 Si at 2.65–2.96 Å, 4 Mg at 3.18–3.23 Å
Mg ×1 at 0.5560 0.5000 0.9303; neighbours 7 Si at 2.71–3.07 Å, 2 Mg at 3.12–3.27 Å
Mg ×1 at 0.6915 0.5000 0.6306; neighbours 8 Si at 2.76–3.13 Å, 3 Mg at 3.12–3.41 Å
Si ×1 at 0.3051 0.0000 0.8726; neighbours 2 Si at 2.44–2.55 Å, 6 Mg at 2.71–2.79 Å
Si ×1 at 0.4242 0.0000 0.6333; neighbours 3 Si at 2.53 Å, 6 Mg at 2.89–3.07 Å
Si ×1 at 0.8203 0.5000 0.3178; neighbours 4 Si at 2.48–2.57 Å, 4 Mg at 2.87–2.96 Å
Si ×1 at 0.8830 0.0000 0.5200; neighbours 3 Si at 2.40–2.48 Å, 6 Mg at 2.78–2.91 Å
Si ×1 at 0.9965 0.0000 0.8121; neighbours 4 Si at 2.40–2.47 Å, 6 Mg at 2.95–3.13 Å
Si ×1 at 0.8967 0.5000 0.9507; neighbours 4 Si at 2.47–2.57 Å, 3 Mg at 2.69–2.77 Å
Si ×1 at 0.3585 0.5000 0.4219; neighbours 2 Si at 2.53 Å, 7 Mg at 2.76–2.90 Å
Si ×1 at 0.7907 0.0000 0.1029; neighbours 4 Si at 2.57 Å, 4 Mg at 2.65–2.91 Å
Volume 125.3 Å³ per formula unit, formation energy 81 kJ/mol